## Li2AuPb polymorphs (calculated, ±3 kJ/mol)

1) F-43m, 70.1 Å³ per formula unit, relative energy 0.0 kJ/mol; a = 6.546 Å
   Li (0.500, 0.500, 0.500): 4 Pb at 2.83 Å, 4 Li at 2.83 Å, 6 Au at 3.27 Å
   Li (0.750, 0.250, 0.750): 4 Li at 2.83 Å, 4 Au at 2.83 Å, 6 Pb at 3.27 Å
   Pb (0.750, 0.750, 0.750): 4 Au at 2.83 Å, 10 Li at 2.83–3.27 Å
   Au (0.000, 0.000, 0.000): 10 Li at 2.83–3.27 Å, 4 Pb at 2.83 Å

2) Fm-3m, 66.7 Å³ per formula unit, relative energy 21.1 kJ/mol; a = 6.438 Å
   Li (0.250, 0.250, 0.250): 4 Au at 2.79 Å, 4 Pb at 2.79 Å
   Pb (0.000, 0.000, 0.000): 8 Li at 2.79 Å, 6 Au at 3.22 Å
   Au (0.500, 0.500, 0.500): 8 Li at 2.79 Å, 6 Pb at 3.22 Å

* * *

## GAuPb (P6_3mc), G = La, Ce, Pr, Nd and Sm (±5 kJ/mol per atom)

| compound | a (Å) | c (Å) | volume per formula unit (Å³) | formation energy from the elements (kJ/mol) |
| --- | --- | --- | --- | --- |
| LaAuPb | 4.802 | 7.769 | 77.6 | -234 |
| CeAuPb | 4.785 | 7.663 | 76.0 | -230 |
| PrAuPb | 4.759 | 7.617 | 74.7 | -232 |
| NdAuPb | 4.744 | 7.577 | 73.8 | -231 |
| SmAuPb | 4.721 | 7.519 | 72.6 | -225 |